Relaxed crystal structures (computed, machine-learned potential, ±0.05 eV per atom)

### Ca2BiWO6
Space group P1 (No. 1), 20 atoms in the conventional cell
Cell: a = 5.433 Å, b = 5.966 Å, c = 8.863 Å, α = 89.50 °, β = 87.38 °, γ = 89.45 °
Ca ×1 at 0.4988 0.9963 0.2918; neighbours 6 O at 2.30–2.46 Å
Ca ×1 at 0.9913 0.4953 0.2286; neighbours 6 O at 2.32–2.49 Å
Ca ×1 at 0.4785 0.9977 0.7076; neighbours 6 O at 2.27–2.43 Å
Ca ×1 at 0.0311 0.4844 0.7578; neighbours 6 O at 2.29–2.69 Å
Bi ×1 at 0.5207 0.4903 0.5076; neighbours 4 O at 2.32–2.74 Å
Bi ×1 at 0.9195 0.9144 0.9597; neighbours 5 O at 2.12–2.68 Å
W ×1 at 0.5117 0.4845 0.0023; neighbours 6 O at 1.81–2.12 Å
W ×1 at 0.9920 0.9985 0.4958; neighbours 6 O at 1.85–2.04 Å
O ×1 at 0.3885 0.3425 0.1709; neighbours 1 W at 1.82 Å, 2 Ca at 2.37–2.40 Å
O ×1 at 0.9035 0.1379 0.3185; neighbours 1 W at 1.85 Å, 2 Ca at 2.32–2.39 Å
O ×1 at 0.6641 0.7091 0.8441; neighbours 1 W at 2.08 Å, 1 Bi at 2.16 Å, 2 Ca at 2.34–2.49 Å
O ×1 at 0.0792 0.8724 0.7020; neighbours 1 W at 2.04 Å, 2 Ca at 2.30–2.38 Å, 1 Bi at 2.42 Å
O ×1 at 0.2902 0.1594 0.5010; neighbours 1 W at 1.89 Å, 2 Ca at 2.33 Å, 1 Bi at 2.35 Å
O ×1 at 0.6906 0.8460 0.5055; neighbours 1 W at 1.88 Å, 2 Ca at 2.27–2.37 Å, 1 Bi at 2.32 Å
O ×1 at 0.1608 0.7595 0.3947; neighbours 1 W at 1.90 Å, 2 Ca at 2.39–2.46 Å, 1 Bi at 2.74 Å
O ×1 at 0.8133 0.2404 0.6192; neighbours 1 W at 2.03 Å, 2 Ca at 2.29–2.43 Å, 1 Bi at 2.41 Å
O ×1 at 0.1992 0.6774 0.0051; neighbours 1 W at 2.04 Å, 1 Bi at 2.12 Å, 2 Ca at 2.48–2.69 Å
O ×1 at 0.8136 0.3515 0.9950; neighbours 1 W at 1.81 Å, 2 Ca at 2.49 Å, 1 Bi at 2.68 Å
O ×1 at 0.3763 0.3093 0.8604; neighbours 1 W at 1.83 Å, 2 Ca at 2.35 Å
O ×1 at 0.6772 0.7331 0.1324; neighbours 1 W at 2.12 Å, 1 Bi at 2.25 Å, 2 Ca at 2.30–2.39 Å
Volume 143.5 Å³ per formula unit, formation energy -24.35 eV per formula unit

---

### Tl2Zr3OF12
Space group R-3m (No. 166), 108 atoms in the conventional cell
Cell: a = 7.696 Å, c = 29.732 Å
Zr ×18 at 0.1510 0.8490 0.2730; neighbours 7 F at 1.99–2.18 Å, 1 O at 2.06 Å
Tl ×6 at 0.6667 0.3333 0.1941; neighbours 6 F at 2.76–2.92 Å
Tl ×3 at 0.3333 0.6667 0.1667; neighbours 6 F at 2.79 Å
Tl ×3 at 0.6667 0.3333 0.3333; neighbours 6 F at 2.71 Å
O ×6 at 0.6667 0.3333 0.0451; neighbours 3 Zr at 2.06 Å
F ×18 at 0.4449 0.5551 0.2617; neighbours 2 Zr at 2.15 Å
F ×18 at 0.8352 0.1648 0.0745; neighbours 2 Zr at 2.18 Å, 1 Tl at 2.92 Å
F ×18 at 0.0184 0.6851 0.3333; neighbours 2 Zr at 2.14 Å, 1 Tl at 2.71 Å
F ×18 at 0.1436 0.2873 0.2063; neighbours 1 Zr at 1.99 Å, 2 Tl at 2.76–2.79 Å
Volume 254.2 Å³ per formula unit, formation energy -63.56 eV per formula unit

---

### Nd2HfS5
Space group Pnma (No. 62), 32 atoms in the conventional cell
Cell: a = 11.314 Å, b = 7.989 Å, c = 7.252 Å
Nd ×8 at 0.6733 0.0002 0.0487; neighbours 9 S at 2.84–3.51 Å
Hf ×4 at 0.5086 0.2500 0.5728; neighbours 7 S at 2.53–2.70 Å
S ×8 at 0.4206 0.4639 0.3256; neighbours 2 Hf at 2.53–2.67 Å, 3 Nd at 2.93–3.51 Å
S ×4 at 0.6898 0.2500 0.3516; neighbours 1 Hf at 2.60 Å, 4 Nd at 2.90–2.97 Å
S ×4 at 0.5045 0.2500 0.9444; neighbours 1 Hf at 2.70 Å, 4 Nd at 2.84–2.86 Å
S ×4 at 0.2907 0.2500 0.6688; neighbours 1 Hf at 2.56 Å, 4 Nd at 2.87–2.89 Å
Volume 163.9 Å³ per formula unit, formation energy -17.87 eV per formula unit

---

### CsReN2
Space group Pbcm (No. 57), 32 atoms in the conventional cell
Cell: a = 8.259 Å, b = 6.211 Å, c = 12.332 Å
Cs ×4 at 0.6273 0.7500 0.0000; neighbours 12 N at 3.37–3.91 Å
Cs ×4 at 0.8774 0.6622 0.2500; neighbours 12 N at 3.30–3.98 Å
Re ×4 at 0.8742 0.2500 0.0000; neighbours 4 N at 1.87 Å
Re ×4 at 0.6230 0.1910 0.2500; neighbours 4 N at 1.87 Å
N ×4 at 0.5241 0.9207 0.2500; neighbours 2 Re at 1.87 Å, 6 Cs at 3.33–3.91 Å
N ×8 at 0.7469 0.2264 0.3753; neighbours 2 Re at 1.87 Å, 6 Cs at 3.30–3.98 Å
N ×4 at 0.0000 0.5000 0.5000; neighbours 2 Re at 1.87 Å, 6 Cs at 3.40–3.86 Å
Volume 79.1 Å³ per formula unit, formation energy -0.40 eV per formula unit